# Crystal structures (calculated, ±1.2 kcal/mol per atom)

### KHg2B
Space group I-4m2 (No. 119), 8 atoms in the conventional cell
Cell: a = 4.295 Å, c = 10.922 Å
K ×2 at 0.5000 0.5000 0.0000; neighbours 10 Hg at 3.32–3.72 Å, 4 B at 3.47 Å, 4 K at 4.30 Å
Hg ×4 at 0.5000 0.5000 0.6960; neighbours 2 B at 2.23 Å, 4 Hg at 3.26 Å, 5 K at 3.32–3.72 Å
B ×2 at 0.0000 0.5000 0.7500; neighbours 4 Hg at 2.23 Å, 4 K at 3.47 Å
Volume 100.7 Å³ per formula unit, formation energy 23 kcal/mol

---

### Hg3B2O6
Space group R-3c (No. 167), 66 atoms in the conventional cell
Cell: a = 8.874 Å, c = 12.961 Å
Hg ×18 at 0.6667 0.6873 0.0833; neighbours 4 O at 2.02–2.68 Å
B ×12 at 0.3333 0.6667 0.7781; neighbours 3 O at 1.37 Å
O ×36 at 0.1553 0.5636 0.5555; neighbours 1 B at 1.37 Å, 2 Hg at 2.02–2.68 Å
Volume 147.3 Å³ per formula unit, formation energy -378 kcal/mol

---

### Rb2HgB9Se9
Space group P-1 (No. 2), 42 atoms in the conventional cell
Cell: a = 9.559 Å, b = 10.336 Å, c = 11.133 Å, α = 99.37 °, β = 91.08 °, γ = 116.61 °
Rb ×2 at 0.7892 0.1715 0.9964; neighbours 9 Se at 3.37–3.98 Å
Rb ×2 at 0.1737 0.3404 0.5057; neighbours 10 Se at 3.53–4.27 Å
Hg ×2 at 0.3259 0.3193 0.0672; neighbours 4 Se at 2.53–3.23 Å
B ×2 at 0.5152 0.1680 0.5513; neighbours 5 B at 1.76–1.78 Å, 1 Se at 1.99 Å
B ×2 at 0.6687 0.1248 0.5876; neighbours 5 B at 1.77 Å, 1 Se at 1.99 Å
B ×2 at 0.4856 0.0421 0.6489; neighbours 5 B at 1.76–1.78 Å, 1 Se at 1.99 Å
B ×2 at 0.3318 0.0064 0.5378; neighbours 5 B at 1.77 Å, 1 Se at 1.99 Å
B ×2 at 0.4197 0.0660 0.4044; neighbours 5 B at 1.77 Å, 1 Se at 1.99 Å
B ×2 at 0.6259 0.1380 0.4356; neighbours 5 B at 1.76–1.78 Å, 1 Se at 1.99 Å
B ×2 at 0.7563 0.4256 0.7154; neighbours 3 Se at 1.92–1.97 Å
B ×2 at 0.2442 0.0847 0.7801; neighbours 3 Se at 1.92–1.96 Å
B ×2 at 0.5737 0.2922 0.2563; neighbours 3 Se at 1.93–1.97 Å
Se ×2 at 0.5539 0.3708 0.6263; neighbours 2 B at 1.95–1.99 Å, 2 Rb at 3.53–3.71 Å
Se ×2 at 0.8503 0.2894 0.6965; neighbours 2 B at 1.97–1.99 Å, 2 Rb at 3.67–3.71 Å
Se ×2 at 0.4487 0.0960 0.8210; neighbours 2 B at 1.95–1.99 Å, 2 Rb at 3.46–3.65 Å
Se ×2 at 0.1501 0.0237 0.6099; neighbours 2 B at 1.96–1.99 Å, 2 Rb at 3.56–3.64 Å
Se ×2 at 0.3576 0.1609 0.2859; neighbours 2 B at 1.97–1.99 Å, 1 Hg at 3.23 Å, 2 Rb at 3.76–3.96 Å
Se ×2 at 0.7543 0.2976 0.3468; neighbours 2 B at 1.96–1.99 Å, 3 Rb at 3.58–4.16 Å
Se ×2 at 0.8772 0.6181 0.8144; neighbours 1 B at 1.92 Å, 1 Hg at 2.62 Å, 2 Rb at 3.37–3.71 Å
Se ×2 at 0.1187 0.1183 0.9018; neighbours 1 B at 1.92 Å, 1 Hg at 2.56 Å, 2 Rb at 3.58–3.80 Å
Se ×2 at 0.6150 0.4159 0.1351; neighbours 1 B at 1.93 Å, 1 Hg at 2.53 Å, 2 Rb at 3.76–4.27 Å
Volume 482.5 Å³ per formula unit, formation energy -248 kcal/mol

* * *

HoB4
Space group P4/mbm (No. 127), 20 atoms in the conventional cell
Cell: a = 7.055 Å, c = 3.986 Å
Ho ×4 at 0.1823 0.3177 0.0000; neighbours 18 B at 2.71–3.05 Å, 7 Ho at 3.64–3.99 Å
B ×4 at 0.0000 0.0000 0.2022; neighbours 5 B at 1.61–1.74 Å, 4 Ho at 2.71 Å
B ×4 at 0.4132 0.0868 0.5000; neighbours 3 B at 1.70–1.73 Å, 6 Ho at 2.83–3.05 Å
B ×8 at 0.8234 0.9617 0.5000; neighbours 5 B at 1.70–1.80 Å, 4 Ho at 2.72–2.80 Å
Volume 49.6 Å³ per formula unit, formation energy -73 kcal/mol

HoB12
Space group Fm-3m (No. 225), 52 atoms in the conventional cell
Cell: a = 7.454 Å
Ho ×4 at 0.0000 0.0000 0.0000; neighbours 24 B at 2.77 Å
B ×48 at 0.6691 0.1691 0.0000; neighbours 5 B at 1.71–1.78 Å, 2 Ho at 2.77 Å
Volume 103.5 Å³ per formula unit, formation energy -78 kcal/mol

HoB6
Space group Pm-3m (No. 221), 7 atoms in the conventional cell
Cell: a = 4.078 Å
Ho ×1 at 0.5000 0.5000 0.5000; neighbours 24 B at 3.00 Å, 6 Ho at 4.08 Å
B ×6 at 0.6987 0.0000 0.0000; neighbours 5 B at 1.62–1.74 Å, 4 Ho at 3.00 Å
Volume 67.8 Å³ per formula unit, formation energy -66 kcal/mol